Reaction energies between solids at 0 K (computed, machine-learned potential)

2 Li2Se + HfBr4 -> 4 LiBr + HfSe2   -65 ± 8 kcal/mol
4 GaF3 + 3 HfO2 -> 2 Ga2O3 + 3 HfF4   -27 ± 10 kcal/mol
3 BaSe + 2 LaCl3 -> 3 BaCl2 + La2Se3   -40 ± 10 kcal/mol
3 MgTe + 2 GaF3 -> 3 MgF2 + Ga2Te3   -164 ± 10 kcal/mol
Al2Te3 + 2 LuF3 -> 2 AlF3 + Lu2Te3   -36 ± 9 kcal/mol
2 BaSe + ZrTe2 -> 2 BaTe + ZrSe2   -7 ± 5 kcal/mol
2 ScI3 + Y2O3 -> Sc2O3 + 2 YI3   -62 ± 5 kcal/mol
Al2Te3 + 2 NdN -> 2 AlN + Nd2Te3   -138 ± 7 kcal/mol
2 Li3N + Y2O3 -> 3 Li2O + 2 YN   -69 ± 10 kcal/mol
2 SrTe + ZrBr4 -> 2 SrBr2 + ZrTe2   -57 ± 6 kcal/mol


Polymorphs of Li2SeO4 (±5 kJ/mol)

1) R-3, 91.4 Å³ per formula unit, relative energy 65.9 kJ/mol; a = 12.682 Å, c = 11.807 Å
   Li: 4 O at 1.91–2.19 Å
   Se: 4 O at 1.63–1.64 Å
   O: 1 Se at 1.63–1.64 Å, 2 Li at 1.91–2.19 Å

2) R-3, 85.8 Å³ per formula unit, relative energy 0.0 kJ/mol; a = 13.873 Å, c = 9.268 Å
   Li: 4 O at 1.92–1.97 Å
   Se: 4 O at 1.63 Å
   O: 1 Se at 1.63 Å, 2 Li at 1.92–1.97 Å

3) P1, 88.1 Å³ per formula unit, relative energy 70.8 kJ/mol; a = 8.028 Å, b = 8.327 Å, c = 9.615 Å, α = 72.0 °, β = 68.6 °, γ = 63.8 °
   Li: 4 to 5 O at 1.86–2.44 Å
   Se: 3 to 4 O at 1.61–1.70 Å
   O: 0 to 1 Se at 1.61–1.70 Å, 0 to 3 Li at 1.86–2.44 Å, 0 to 1 O at 1.20 Å

4) P1, 94.3 Å³ per formula unit, relative energy 105.1 kJ/mol; a = 8.012 Å, b = 8.196 Å, c = 9.957 Å, α = 94.8 °, β = 98.1 °, γ = 117.5 °
   Li: 3 to 4 O at 1.85–2.28 Å
   Se: 3 to 4 O at 1.61–1.72 Å
   O: 0 to 1 Se at 1.61–1.72 Å, 0 to 3 Li at 1.85–2.28 Å, 0 to 1 O at 1.21 Å